Relaxed crystal structures (calculated, machine-learned potential, ±0.9 kcal/mol per atom)

KPSe3
Space group P3_1 (No. 144), 120 atoms in the conventional cell
Cell: a = 14.445 Å, c = 18.705 Å
K ×3; neighbours 10 Se at 3.29–4.19 Å
K ×3; neighbours 9 Se at 3.30–4.08 Å
K ×3; neighbours 9 Se at 3.30–4.06 Å
K ×3; neighbours 10 Se at 3.30–4.17 Å
K ×3; neighbours 9 Se at 3.30–4.17 Å
K ×3; neighbours 9 Se at 3.29–4.07 Å
K ×3; neighbours 9 Se at 3.30–4.04 Å
K ×3; neighbours 9 Se at 3.30–4.15 Å
P ×3; neighbours 3 Se at 2.13–2.32 Å, 1 P at 2.24 Å
P ×3; neighbours 3 Se at 2.13–2.32 Å, 1 P at 2.24 Å
P ×3; neighbours 3 Se at 2.13–2.33 Å, 1 P at 2.24 Å
P ×3; neighbours 3 Se at 2.13–2.33 Å, 1 P at 2.24 Å
P ×3; neighbours 3 Se at 2.13–2.33 Å, 1 P at 2.24 Å
P ×3; neighbours 3 Se at 2.14–2.32 Å, 1 P at 2.24 Å
P ×3; neighbours 3 Se at 2.13–2.33 Å, 1 P at 2.24 Å
P ×3; neighbours 3 Se at 2.13–2.32 Å, 1 P at 2.24 Å
Se ×3; neighbours 1 P at 2.13 Å, 2 K at 3.30–3.34 Å
Se ×3; neighbours 1 P at 2.14 Å, 4 K at 3.31–4.17 Å
Se ×3; neighbours 1 P at 2.14 Å, 3 K at 3.30–3.42 Å
Se ×3; neighbours 1 P at 2.32 Å, 1 Se at 2.35 Å, 3 K at 3.42–4.16 Å
Se ×3; neighbours 1 P at 2.33 Å, 1 Se at 2.34 Å, 3 K at 3.44–4.17 Å
Se ×3; neighbours 1 P at 2.13 Å, 4 K at 3.33–3.58 Å
Se ×3; neighbours 1 P at 2.13 Å, 4 K at 3.35–3.52 Å
Se ×3; neighbours 1 P at 2.33 Å, 1 Se at 2.34 Å, 3 K at 3.45–4.15 Å
Se ×3; neighbours 1 P at 2.13 Å, 2 K at 3.31–3.34 Å
Se ×3; neighbours 1 P at 2.14 Å, 2 K at 3.30–3.34 Å
Se ×3; neighbours 1 P at 2.32 Å, 1 Se at 2.34 Å, 3 K at 3.44–4.07 Å
Se ×3; neighbours 1 P at 2.14 Å, 3 K at 3.30–3.46 Å
Se ×3; neighbours 1 P at 2.32 Å, 1 Se at 2.34 Å, 3 K at 3.47–4.04 Å
Se ×3; neighbours 1 P at 2.13 Å, 2 K at 3.31–3.34 Å
Se ×3; neighbours 1 P at 2.13 Å, 3 K at 3.29–3.44 Å
Se ×3; neighbours 1 P at 2.14 Å, 3 K at 3.30–3.45 Å
Se ×3; neighbours 1 P at 2.33 Å, 1 Se at 2.34 Å, 3 K at 3.47–4.06 Å
Se ×3; neighbours 1 P at 2.14 Å, 4 K at 3.29–4.19 Å
Se ×3; neighbours 1 P at 2.14 Å, 3 K at 3.29–3.36 Å
Se ×3; neighbours 1 P at 2.14 Å, 4 K at 3.32–3.50 Å
Se ×3; neighbours 1 P at 2.32 Å, 1 Se at 2.35 Å, 3 K at 3.45–4.15 Å
Se ×3; neighbours 1 P at 2.14 Å, 4 K at 3.30–3.57 Å
Se ×3; neighbours 1 P at 2.33 Å, 1 Se at 2.34 Å, 3 K at 3.46–4.08 Å
Se ×3; neighbours 1 P at 2.13 Å, 3 K at 3.32–3.40 Å
Volume 140.8 Å³ per formula unit, formation energy -71 kcal/mol

K2ThP3Se9
Space group P2_1/c (No. 14), 60 atoms in the conventional cell
Cell: a = 10.168 Å, b = 7.795 Å, c = 22.345 Å, β = 114.37 °
K ×4; neighbours 8 Se at 3.23–3.63 Å
K ×4; neighbours 9 Se at 3.33–3.76 Å
Th ×4; neighbours 9 Se at 3.01–3.23 Å
P ×4; neighbours 3 Se at 2.13–2.20 Å, 1 P at 2.23 Å
P ×4; neighbours 3 Se at 2.17–2.19 Å, 1 P at 2.21 Å
P ×4; neighbours 3 Se at 2.17–2.22 Å, 1 P at 2.23 Å
Se ×4; neighbours 1 P at 2.17 Å, 1 Th at 3.06 Å, 2 K at 3.47–3.76 Å
Se ×4; neighbours 1 P at 2.22 Å, 2 Th at 3.16 Å
Se ×4; neighbours 1 P at 2.20 Å, 1 Th at 3.01 Å, 2 K at 3.31–3.63 Å
Se ×4; neighbours 1 P at 2.17 Å, 1 Th at 3.10 Å, 2 K at 3.34–3.61 Å
Se ×4; neighbours 1 P at 2.13 Å, 3 K at 3.23–3.44 Å
Se ×4; neighbours 1 P at 2.19 Å, 1 Th at 3.04 Å, 2 K at 3.24–3.55 Å
Se ×4; neighbours 1 P at 2.17 Å, 1 Th at 3.23 Å, 2 K at 3.49–3.51 Å
Se ×4; neighbours 1 P at 2.19 Å, 1 Th at 3.02 Å, 2 K at 3.32 Å
Se ×4; neighbours 1 P at 2.18 Å, 1 Th at 3.23 Å, 2 K at 3.36–3.46 Å
Volume 403.3 Å³ per formula unit, formation energy -305 kcal/mol

* * *

Relaxed crystal structures (±0.05 eV/atom)

### KTiPSe5
Space group C2/m (No. 12), 32 atoms in the conventional cell
Cell: a = 18.339 Å, b = 7.318 Å, c = 6.527 Å, β = 98.12 °
K ×4 at 0.7692 0.5000 0.7677; neighbours 8 Se at 3.26–3.84 Å
Ti ×4 at 0.5000 0.2236 0.0000; neighbours 6 Se at 2.43–2.73 Å
P ×4 at 0.6367 0.5000 0.2161; neighbours 4 Se at 2.15–2.24 Å
Se ×4 at 0.9148 0.0000 0.1155; neighbours 1 P at 2.24 Å, 2 Ti at 2.73 Å, 1 K at 3.56 Å
Se ×4 at 0.9381 0.5000 0.1896; neighbours 2 Ti at 2.43 Å, 1 K at 3.84 Å
Se ×8 at 0.9138 0.2414 0.6577; neighbours 1 P at 2.21 Å, 1 Ti at 2.56 Å, 1 K at 3.42 Å
Se ×4 at 0.7551 0.5000 0.2597; neighbours 1 P at 2.15 Å, 4 K at 3.26–3.69 Å
Volume 216.8 Å³ per formula unit, formation energy -0.858 eV/atom

### KZrPSe6
Space group Pmc2_1 (No. 26), 36 atoms in the conventional cell
Cell: a = 3.781 Å, b = 14.821 Å, c = 17.825 Å
K ×2 at 0.5000 0.1131 0.8185; neighbours 7 Se at 3.24–3.63 Å
K ×2 at 0.5000 0.4467 0.8217; neighbours 8 Se at 3.27–4.17 Å
Zr ×2 at 0.0000 0.2809 0.6017; neighbours 8 Se at 2.69–2.92 Å
Zr ×2 at 0.0000 0.7966 0.7355; neighbours 8 Se at 2.69–2.89 Å
P ×2 at 0.5000 0.8764 0.5697; neighbours 4 Se at 2.08–2.37 Å
P ×2 at 0.5000 0.4692 0.5184; neighbours 4 Se at 2.09–2.33 Å
Se ×2 at 0.0000 0.7795 0.5738; neighbours 2 P at 2.37 Å, 1 Zr at 2.89 Å
Se ×2 at 0.5000 0.8445 0.1284; neighbours 1 Se at 2.35 Å, 2 Zr at 2.69 Å, 1 K at 3.45 Å
Se ×2 at 0.5000 0.5869 0.1355; neighbours 1 P at 2.25 Å, 2 Zr at 2.79 Å, 1 K at 3.36 Å
Se ×2 at 0.5000 0.3906 0.0049; neighbours 1 P at 2.09 Å, 1 K at 3.37 Å
Se ×2 at 0.5000 0.7895 0.0050; neighbours 1 Se at 2.35 Å, 2 Zr at 2.76 Å
Se ×2 at 0.0000 0.2853 0.7554; neighbours 1 Zr at 2.74 Å, 4 K at 3.27–3.37 Å
Se ×2 at 0.5000 0.0269 0.9854; neighbours 1 P at 2.08 Å, 1 K at 3.24 Å
Se ×2 at 0.5000 0.0782 0.1911; neighbours 1 P at 2.27 Å, 2 Zr at 2.76 Å, 1 K at 3.63 Å
Se ×2 at 0.5000 0.3377 0.2059; neighbours 1 Se at 2.38 Å, 2 Zr at 2.80 Å, 1 K at 3.80 Å
Se ×2 at 0.0000 0.0750 0.3421; neighbours 1 Zr at 2.69 Å, 2 K at 3.39 Å
Se ×2 at 0.5000 0.7277 0.8279; neighbours 1 Se at 2.38 Å, 2 Zr at 2.71 Å, 1 K at 4.17 Å
Se ×2 at 0.0000 0.6021 0.9697; neighbours 2 P at 2.33 Å, 1 Zr at 2.92 Å, 2 K at 3.98 Å
Volume 249.7 Å³ per formula unit, formation energy -0.687 eV/atom

### KP2Te
Space group P2_1/m (No. 11), 16 atoms in the conventional cell
Cell: a = 6.896 Å, b = 6.547 Å, c = 9.928 Å, β = 90.49 °
K ×2 at 0.5265 0.7500 0.8879; neighbours 6 P at 3.34–3.79 Å, 4 Te at 3.59–3.64 Å, 3 K at 3.98–4.03 Å
K ×2 at 0.7205 0.7500 0.5067; neighbours 2 P at 3.42–3.44 Å, 7 Te at 3.47–4.20 Å, 5 K at 4.03–5.06 Å
Te ×2 at 0.2066 0.7500 0.5998; neighbours 1 P at 2.47 Å, 5 K at 3.47–3.67 Å
Te ×2 at 0.3512 0.7500 0.2328; neighbours 1 P at 2.47 Å, 6 K at 3.59–4.20 Å
P ×4 at 0.8895 0.5055 0.0803; neighbours 3 P at 2.22 Å, 2 K at 3.34–3.52 Å
P ×2 at 0.9914 0.7500 0.7971; neighbours 2 P at 2.22 Å, 1 Te at 2.47 Å, 3 K at 3.34–3.79 Å
P ×2 at 0.9930 0.7500 0.2177; neighbours 2 P at 2.22 Å, 1 Te at 2.47 Å, 1 K at 3.44 Å
Volume 112.0 Å³ per formula unit, formation energy -0.518 eV/atom

### KPb
Space group I4_1/acd (No. 142), 64 atoms in the conventional cell, origin choice 2
Cell: a = 11.368 Å, c = 18.658 Å
K ×16 at 0.8681 0.5000 0.2500; neighbours 8 Pb at 3.73–3.81 Å, 8 K at 3.91–5.04 Å
K ×16 at 0.6227 0.3727 0.3750; neighbours 6 Pb at 3.63–3.77 Å, 7 K at 3.91–4.84 Å
Pb ×32 at 0.5636 0.1293 0.0662; neighbours 3 Pb at 3.10 Å, 7 K at 3.63–3.81 Å
Volume 75.3 Å³ per formula unit, formation energy -0.302 eV/atom

### KPb2
Space group P6_3/mmc (No. 194), 12 atoms in the conventional cell
Cell: a = 6.617 Å, c = 10.652 Å
K ×4 at 0.3333 0.6667 0.0648; neighbours 12 Pb at 3.85–3.88 Å, 4 K at 3.95–4.06 Å
Pb ×2 at 0.0000 0.0000 0.0000; neighbours 6 Pb at 3.29 Å, 6 K at 3.88 Å
Pb ×6 at 0.8319 0.6638 0.2500; neighbours 6 Pb at 3.28–3.34 Å, 6 K at 3.85 Å
Volume 101.0 Å³ per formula unit, formation energy -0.223 eV/atom

### K5Pb24
Space group I-43m (No. 217), 58 atoms in the conventional cell
Cell: a = 12.256 Å
K ×8 at 0.6819 0.6819 0.6819; neighbours 15 Pb at 3.48–4.13 Å, 1 K at 3.86 Å
K ×2 at 0.5000 0.5000 0.5000; neighbours 4 K at 3.86 Å, 12 Pb at 3.95 Å
Pb ×24 at 0.7930 0.4052 0.5948; neighbours 8 Pb at 3.13–3.56 Å, 4 K at 3.81–3.95 Å
Pb ×24 at 0.0405 0.3609 0.6391; neighbours 7 Pb at 3.13–3.56 Å, 2 K at 3.48–4.13 Å
Volume 920.4 Å³ per formula unit, formation energy -0.107 eV/atom